## Mixtures of solids and their lowest-energy products at 0 K (computed)

WO2 + 2 Be -> W + 2 BeO   -150 ± 2 kcal/mol
3 SiTe2 + 4 Lu -> 3 Si + 2 Lu2Te3   -369 ± 11 kcal/mol